# Crystal structure (calculated, from a machine-learned potential, ±0.7 kcal/mol per atom)

### NaCu3O4
Space group Amm2 (No. 38), 16 atoms in the conventional cell
Cell: a = 3.367 Å, b = 5.378 Å, c = 10.714 Å
Na ×2 at 0.0000 0.5000 0.4985; neighbours 8 O at 2.57–2.62 Å
Cu ×2 at 0.5000 0.5000 0.2557; neighbours 4 O at 1.84 Å
Cu ×2 at 0.5000 0.0000 0.2447; neighbours 4 O at 1.88 Å
Cu ×2 at 0.5000 0.0000 0.4989; neighbours 4 O at 1.90 Å
O ×4 at 0.5000 0.7549 0.3707; neighbours 3 Cu at 1.84–1.90 Å, 2 Na at 2.57 Å
O ×4 at 0.5000 0.2643 0.1305; neighbours 3 Cu at 1.85–1.90 Å, 2 Na at 2.62 Å
Volume 97.0 Å³ per formula unit, formation energy -163 kcal/mol